Relaxed crystal structures (computed, from a machine-learned potential, ±5 kJ/mol per atom)

### Ni4GaGe3
Space group R3 (No. 146), 24 atoms in the conventional cell
Cell: a = 6.538 Å, c = 8.155 Å
Ga ×3 at 0.3333 0.6667 0.0112; neighbours 7 Ni at 2.46–2.57 Å, 6 Ge at 2.86 Å
Ni ×3 at 0.3333 0.6667 0.3127; neighbours 6 Ge at 2.42–2.58 Å, 1 Ga at 2.46 Å, 6 Ni at 2.81–2.90 Å
Ni ×9 at 0.2402 0.9816 0.1175; neighbours 5 Ge at 2.38–2.59 Å, 2 Ga at 2.47–2.57 Å, 6 Ni at 2.81–2.90 Å
Ge ×9 at 0.4334 0.3760 0.2189; neighbours 7 Ni at 2.38–2.59 Å, 2 Ga at 2.86 Å
Volume 100.6 Å³ per formula unit, formation energy -221 kJ/mol
Same arrangement of atoms: Rh4GaGe3

### Ni4GaGe3
Space group Cm (No. 8), 16 atoms in the conventional cell
Cell: a = 11.536 Å, b = 3.846 Å, c = 4.869 Å, β = 101.84 °
Ga ×2 at 0.0727 0.5000 0.2938; neighbours 7 Ni at 2.41–2.81 Å, 3 Ge at 2.85–2.99 Å
Ni ×2 at 0.4987 0.5000 0.9988; neighbours 4 Ge at 2.42–2.46 Å, 4 Ni at 2.43–2.63 Å, 2 Ga at 2.45 Å
Ni ×2 at 0.2937 0.5000 0.6687; neighbours 6 Ge at 2.42–2.50 Å, 4 Ni at 2.57–2.65 Å, 1 Ga at 2.81 Å
Ni ×2 at 0.2088 0.0000 0.3330; neighbours 5 Ge at 2.43–2.82 Å, 2 Ga at 2.46 Å, 4 Ni at 2.58–2.72 Å
Ni ×2 at 0.4982 0.5000 0.5000; neighbours 4 Ge at 2.38–2.40 Å, 2 Ga at 2.41 Å, 4 Ni at 2.43–2.72 Å
Ge ×2 at 0.4299 0.0000 0.7079; neighbours 7 Ni at 2.38–2.82 Å, 2 Ga at 2.85–2.99 Å
Ge ×2 at 0.3132 0.5000 0.1722; neighbours 6 Ni at 2.39–2.48 Å, 2 Ge at 2.78 Å, 1 Ga at 2.95 Å
Ge ×2 at 0.1847 0.0000 0.8254; neighbours 6 Ni at 2.40–2.50 Å, 2 Ge at 2.78 Å
Volume 105.7 Å³ per formula unit, formation energy -268 kJ/mol

### Sm2NiGa9Ge2
Space group P4/nmm (No. 129), 28 atoms in the conventional cell, origin choice 2
Cell: a = 5.916 Å, c = 14.714 Å
Sm ×4 at 0.2500 0.7500 0.7538; neighbours 4 Ge at 2.96–3.13 Å, 10 Ga at 3.13–3.28 Å, 1 Ni at 3.62 Å, 4 Sm at 4.18 Å
Ga ×8 at 0.0213 0.0213 0.9120; neighbours 2 Ni at 2.47 Å, 3 Ga at 2.62–2.71 Å, 1 Ge at 2.62 Å, 2 Sm at 3.13 Å
Ga ×8 at 0.0275 0.0275 0.5844; neighbours 4 Ga at 2.53–2.63 Å, 2 Sm at 3.26 Å
Ga ×2 at 0.2500 0.2500 0.3426; neighbours 1 Ge at 2.44 Å, 4 Ga at 2.56 Å, 4 Sm at 3.28 Å
Ni ×2 at 0.2500 0.7500 0.0000; neighbours 8 Ga at 2.47 Å, 2 Sm at 3.62 Å
Ge ×2 at 0.2500 0.2500 0.1770; neighbours 5 Ga at 2.44–2.62 Å, 4 Sm at 3.13 Å
Ge ×2 at 0.2500 0.2500 0.7479; neighbours 4 Sm at 2.96 Å
Volume 257.5 Å³ per formula unit, formation energy -605 kJ/mol
Same arrangement of atoms: Ce2CoGa9Ge2

### YNiGa3Ge
Space group I4mm (No. 107), 24 atoms in the conventional cell
Cell: a = 4.141 Å, c = 23.979 Å
Y ×2 at 0.5000 0.5000 0.3444; neighbours 4 Ge at 3.03 Å, 8 Ga at 3.21–3.25 Å, 5 Ni at 3.27–3.75 Å, 4 Y at 4.14 Å
Y ×2 at 0.0000 0.0000 0.1444; neighbours 4 Ge at 2.93 Å, 8 Ga at 2.98–3.09 Å, 2 Ni at 3.33–3.44 Å, 4 Y at 4.14 Å
Ga ×4 at 0.0000 0.5000 0.2398; neighbours 2 Ni at 2.32 Å, 4 Ga at 2.93 Å, 2 Ge at 3.00 Å, 4 Y at 3.09–3.25 Å
Ga ×4 at 0.0000 0.5000 0.4465; neighbours 2 Ni at 2.45 Å, 5 Ga at 2.61–2.93 Å, 2 Ge at 2.66 Å, 2 Y at 3.21 Å
Ga ×4 at 0.5000 0.0000 0.0553; neighbours 2 Ni at 2.45 Å, 5 Ga at 2.61–2.93 Å, 2 Y at 2.98 Å
Ni ×2 at 0.0000 0.0000 0.0009; neighbours 8 Ga at 2.45 Å, 2 Y at 3.44–3.75 Å
Ni ×2 at 0.0000 0.0000 0.2835; neighbours 1 Ge at 2.24 Å, 4 Ga at 2.32 Å, 5 Y at 3.27–3.33 Å
Ge ×2 at 0.5000 0.5000 0.1495; neighbours 4 Y at 2.93 Å, 4 Ga at 3.00 Å
Ge ×2 at 0.0000 0.0000 0.3770; neighbours 1 Ni at 2.24 Å, 4 Ga at 2.66 Å, 4 Y at 3.03 Å
Volume 102.8 Å³ per formula unit, formation energy -337 kJ/mol

### GaGePS2O12
Space group Cc (No. 9), 204 atoms in the conventional cell
Cell: a = 13.941 Å, b = 8.037 Å, c = 21.744 Å, β = 90.06 °
Ga ×4 at 0.9981 0.0080 0.6405; neighbours 6 O at 1.84–1.99 Å
Ga ×4 at 0.6734 0.9959 0.3152; neighbours 6 O at 1.84–2.00 Å
Ga ×4 at 0.8238 0.4961 0.9789; neighbours 6 O at 1.84–2.03 Å
Ge ×4 at 0.5019 0.4939 0.3467; neighbours 6 O at 1.79–1.92 Å
Ge ×4 at 0.6661 0.9943 0.0204; neighbours 6 O at 1.79–1.94 Å
Ge ×4 at 0.8305 0.5199 0.6898; neighbours 6 O at 1.78–1.96 Å
P ×4 at 0.8599 0.8660 0.7483; neighbours 4 O at 1.50–1.56 Å
P ×4 at 0.6631 0.2831 0.4142; neighbours 4 O at 1.50–1.56 Å
P ×4 at 0.6864 0.3399 0.0823; neighbours 4 O at 1.50–1.54 Å
S ×4 at 0.9956 0.2994 0.7493; neighbours 4 O at 1.44–1.49 Å
S ×4 at 0.6465 0.3684 0.7496; neighbours 4 O at 1.44–1.49 Å
S ×4 at 0.5278 0.8467 0.4166; neighbours 4 O at 1.44–1.49 Å
S ×4 at 0.8144 0.8629 0.4171; neighbours 4 O at 1.45–1.48 Å
S ×4 at 0.8267 0.7817 0.0849; neighbours 4 O at 1.45–1.48 Å
S ×4 at 0.9783 0.3555 0.0844; neighbours 4 O at 1.44–1.49 Å
O ×4 at 0.9999 0.2104 0.6919; neighbours 1 S at 1.44 Å, 1 Ga at 1.97 Å
O ×4 at 0.9031 0.9120 0.6875; neighbours 1 P at 1.50 Å, 1 Ga at 1.84 Å
O ×4 at 0.6003 0.4038 0.6917; neighbours 1 S at 1.44 Å, 1 Ga at 1.99 Å
O ×4 at 0.9576 0.8079 0.2994; neighbours 1 S at 1.49 Å, 1 Ge at 1.92 Å
O ×4 at 0.6152 0.5127 0.2984; neighbours 1 S at 1.49 Å, 1 Ge at 1.91 Å
O ×4 at 0.9394 0.1401 0.2985; neighbours 1 P at 1.56 Å, 1 Ge at 1.80 Å
O ×4 at 0.7049 0.1722 0.3653; neighbours 1 P at 1.51 Å, 1 Ga at 1.84 Å
O ×4 at 0.5572 0.9576 0.3673; neighbours 1 S at 1.45 Å, 1 Ga at 2.00 Å
O ×4 at 0.7386 0.8386 0.3719; neighbours 1 S at 1.46 Å, 1 Ga at 1.98 Å
O ×4 at 0.6384 0.8173 0.9733; neighbours 1 P at 1.56 Å, 1 Ge at 1.79 Å
O ×4 at 0.7790 0.0521 0.9732; neighbours 1 S at 1.48 Å, 1 Ge at 1.94 Å
O ×4 at 0.5920 0.1413 0.9712; neighbours 1 S at 1.49 Å, 1 Ge at 1.90 Å
O ×4 at 0.8566 0.6789 0.0336; neighbours 1 S at 1.45 Å, 1 Ga at 1.94 Å
O ×4 at 0.7204 0.4315 0.0265; neighbours 1 P at 1.50 Å, 1 Ga at 1.85 Å
O ×4 at 0.9059 0.3607 0.0372; neighbours 1 S at 1.44 Å, 1 Ga at 2.02 Å
O ×4 at 0.8281 0.3111 0.6435; neighbours 1 S at 1.48 Å, 1 Ge at 1.96 Å
O ×4 at 0.9402 0.5894 0.6449; neighbours 1 S at 1.49 Å, 1 Ge at 1.90 Å
O ×4 at 0.7433 0.6121 0.6405; neighbours 1 P at 1.54 Å, 1 Ge at 1.78 Å
O ×4 at 0.8906 0.0767 0.5879; neighbours 1 S at 1.45 Å, 1 Ga at 1.96 Å
O ×4 at 0.5175 0.3109 0.5891; neighbours 1 S at 1.45 Å, 1 Ga at 1.96 Å
O ×4 at 0.5814 0.6263 0.5916; neighbours 1 P at 1.50 Å, 1 Ga at 1.84 Å
O ×4 at 0.5637 0.3532 0.3967; neighbours 1 P at 1.54 Å, 1 Ge at 1.79 Å
O ×4 at 0.5403 0.6702 0.3991; neighbours 1 S at 1.48 Å, 1 Ge at 1.89 Å
O ×4 at 0.8897 0.9762 0.3948; neighbours 1 S at 1.47 Å, 1 Ge at 1.89 Å
O ×4 at 0.5901 0.1369 0.2637; neighbours 1 S at 1.45 Å, 1 Ga at 1.97 Å
O ×4 at 0.6274 0.8015 0.2680; neighbours 1 S at 1.45 Å, 1 Ga at 1.98 Å
O ×4 at 0.7806 0.0146 0.2648; neighbours 1 P at 1.51 Å, 1 Ga at 1.86 Å
O ×4 at 0.7269 0.8398 0.0758; neighbours 1 S at 1.48 Å, 1 Ge at 1.93 Å
O ×4 at 0.7034 0.1512 0.0741; neighbours 1 P at 1.54 Å, 1 Ge at 1.79 Å
O ×4 at 0.5565 0.9742 0.0713; neighbours 1 S at 1.48 Å, 1 Ge at 1.89 Å
O ×4 at 0.7350 0.5806 0.9245; neighbours 1 P at 1.50 Å, 1 Ga at 1.84 Å
O ×4 at 0.8559 0.2989 0.9304; neighbours 1 S at 1.45 Å, 1 Ga at 1.96 Å
O ×4 at 0.9296 0.6159 0.9323; neighbours 1 S at 1.44 Å, 1 Ga at 2.03 Å
O ×4 at 0.9267 0.4380 0.7444; neighbours 1 S at 1.47 Å, 1 Ge at 1.91 Å
O ×4 at 0.8213 0.6873 0.7439; neighbours 1 P at 1.54 Å, 1 Ge at 1.79 Å
O ×4 at 0.7509 0.3939 0.7433; neighbours 1 S at 1.48 Å, 1 Ge at 1.90 Å
Volume 203.0 Å³ per formula unit, formation energy -3059 kJ/mol

### Pb3Ga10GeO20
Space group C2/m (No. 12), 68 atoms in the conventional cell
Cell: a = 15.568 Å, b = 11.674 Å, c = 5.086 Å, β = 108.91 °
Ga ×4 at 0.5000 0.1332 0.0000; neighbours 6 O at 1.93–2.07 Å
Ga ×8 at 0.8573 0.1362 0.8746; neighbours 4 O at 1.82–1.85 Å
Ga ×8 at 0.6354 0.2127 0.6060; neighbours 4 O at 1.83–1.86 Å
Ge ×2 at 0.5000 0.0000 0.5000; neighbours 6 O at 1.89 Å
Pb ×2 at 0.5000 0.5000 0.5000; neighbours 6 O at 2.49–2.70 Å
Pb ×4 at 0.2779 0.0000 0.7166; neighbours 5 O at 2.32–2.86 Å
O ×4 at 0.4327 0.0000 0.7500; neighbours 1 Ge at 1.89 Å, 2 Ga at 2.07 Å, 1 Pb at 2.36 Å
O ×4 at 0.9040 0.0000 0.8079; neighbours 2 Ga at 1.83 Å, 1 Pb at 2.49 Å
O ×8 at 0.7403 0.1352 0.6327; neighbours 2 Ga at 1.83 Å, 1 Pb at 2.32 Å
O ×8 at 0.4162 0.7569 0.7708; neighbours 3 Ga at 1.85–1.93 Å
O ×8 at 0.3645 0.3540 0.2386; neighbours 2 Ga at 1.82 Å, 2 Pb at 2.70–2.86 Å
O ×8 at 0.4315 0.1138 0.2592; neighbours 2 Ga at 1.83–1.96 Å, 1 Ge at 1.89 Å
Volume 437.2 Å³ per formula unit, formation energy -6731 kJ/mol

### PrGaGe2O7
Space group P2_1/c (No. 14), 44 atoms in the conventional cell
Cell: a = 7.221 Å, b = 6.585 Å, c = 12.851 Å, β = 117.43 °
Pr ×4 at 0.7624 0.3541 0.0246; neighbours 9 O at 2.35–2.67 Å
Ga ×4 at 0.7863 0.3972 0.7682; neighbours 5 O at 1.85–1.99 Å
Ge ×4 at 0.7869 0.6570 0.5442; neighbours 4 O at 1.70–1.77 Å
Ge ×4 at 0.7019 0.9101 0.7808; neighbours 4 O at 1.74–1.80 Å
O ×4 at 0.5663 0.3739 0.8044; neighbours 1 Ge at 1.75 Å, 1 Ga at 1.86 Å, 1 Pr at 2.52 Å
O ×4 at 0.5902 0.8234 0.5193; neighbours 1 Ge at 1.70 Å, 2 Pr at 2.35–2.45 Å
O ×4 at 0.2191 0.6080 0.7791; neighbours 1 Ge at 1.74 Å, 1 Ga at 1.99 Å, 1 Pr at 2.48 Å
O ×4 at 0.7494 0.9970 0.9234; neighbours 2 Ge at 1.77–1.80 Å, 1 Pr at 2.67 Å
O ×4 at 0.7951 0.4503 0.6295; neighbours 1 Ge at 1.73 Å, 1 Ga at 1.85 Å, 1 Pr at 2.37 Å
O ×4 at 0.9927 0.8336 0.5801; neighbours 1 Ge at 1.77 Å, 1 Ga at 1.91 Å, 2 Pr at 2.53–2.67 Å
O ×4 at 0.8461 0.6859 0.8150; neighbours 1 Ge at 1.74 Å, 1 Ga at 1.98 Å, 1 Pr at 2.63 Å
Volume 135.6 Å³ per formula unit, formation energy -2681 kJ/mol

### Rb2Ga2Ge3O10
Space group C2 (No. 5), 68 atoms in the conventional cell
Cell: a = 17.836 Å, b = 6.652 Å, c = 12.745 Å, β = 134.26 °
Rb ×4 at 0.3659 0.3642 0.6237; neighbours 9 O at 2.86–3.44 Å
Rb ×4 at 0.7506 0.1137 0.1207; neighbours 9 O at 2.90–3.44 Å
Ga ×4 at 0.4225 0.8569 0.7979; neighbours 4 O at 1.82 Å
Ga ×4 at 0.8674 0.6046 0.3052; neighbours 4 O at 1.83 Å
Ge ×2 at 0.5000 0.4851 0.5000; neighbours 4 O at 1.73–1.77 Å
Ge ×4 at 0.4330 0.8630 0.5671; neighbours 4 O at 1.73–1.77 Å
Ge ×4 at 0.6279 0.6146 0.0465; neighbours 4 O at 1.73–1.77 Å
Ge ×2 at 0.5000 0.2380 0.0000; neighbours 4 O at 1.73–1.76 Å
O ×4 at 0.4987 0.6299 0.6149; neighbours 2 Ge at 1.77 Å, 2 Rb at 3.02–3.21 Å
O ×4 at 0.5175 0.0647 0.6650; neighbours 1 Ge at 1.73 Å, 1 Ga at 1.83 Å, 1 Rb at 3.09 Å
O ×4 at 0.3576 0.8472 0.6066; neighbours 1 Ge at 1.74 Å, 1 Ga at 1.83 Å, 3 Rb at 2.86–3.44 Å
O ×4 at 0.5629 0.8090 0.9208; neighbours 1 Ge at 1.73 Å, 1 Ga at 1.83 Å, 1 Rb at 3.15 Å
O ×4 at 0.7504 0.5975 0.1075; neighbours 1 Ge at 1.74 Å, 1 Ga at 1.83 Å, 3 Rb at 2.90–3.44 Å
O ×4 at 0.5626 0.3823 0.9635; neighbours 2 Ge at 1.76 Å, 2 Rb at 3.01–3.14 Å
O ×4 at 0.4034 0.1022 0.8419; neighbours 1 Ge at 1.73 Å, 1 Ga at 1.83 Å, 2 Rb at 2.94–3.10 Å
O ×4 at 0.3605 0.6506 0.8081; neighbours 1 Ge at 1.73 Å, 1 Ga at 1.82 Å, 1 Rb at 3.08 Å
O ×4 at 0.1476 0.3916 0.6200; neighbours 1 Ge at 1.73 Å, 1 Ga at 1.83 Å, 1 Rb at 3.04 Å
O ×4 at 0.8833 0.8520 0.3826; neighbours 1 Ge at 1.73 Å, 1 Ga at 1.84 Å, 2 Rb at 2.96–3.30 Å
Volume 270.8 Å³ per formula unit, formation energy -3543 kJ/mol